Relaxed crystal structures (calculated, machine-learned potential, ±0.05 eV/atom)

### CNS2ClO2
Space group Pca2_1 (No. 29), 28 atoms in the conventional cell
Cell: a = 13.686 Å, b = 7.259 Å, c = 5.137 Å
C ×4 at 0.5948 0.9232 0.4326; neighbours 1 O at 1.19 Å, 1 S at 1.75 Å, 1 Cl at 1.77 Å
S ×4 at 0.8523 0.8380 0.6458; neighbours 1 N at 1.67 Å, 1 C at 1.75 Å
S ×4 at 0.6158 0.4847 0.9417; neighbours 1 O at 1.46 Å, 1 N at 1.53 Å
N ×4 at 0.5943 0.6318 0.1470; neighbours 2 S at 1.53–1.67 Å
Cl ×4 at 0.8560 0.1445 0.9881; neighbours 1 C at 1.77 Å
O ×4 at 0.6838 0.5309 0.7337; neighbours 1 S at 1.46 Å
O ×4 at 0.9625 0.8521 0.0737; neighbours 1 C at 1.19 Å
Volume 127.6 Å³ per formula unit, formation energy −0.344 eV/atom

### TlMgMnV4S8
Space group Cm (No. 8), 30 atoms in the conventional cell
Cell: a = 18.606 Å, b = 3.472 Å, c = 8.829 Å, β = 105.40 °
Mg ×2 at 0.3658 0.0000 0.8447; neighbours 5 S at 2.48–2.57 Å
Mn ×2 at 0.4984 0.5000 0.4937; neighbours 6 S at 2.46–2.67 Å
Tl ×2 at 0.0452 0.5000 0.0299; neighbours 5 S at 2.97–3.52 Å
V ×2 at 0.2923 0.0000 0.1747; neighbours 6 S at 2.39–2.48 Å, 1 V at 2.78 Å
V ×2 at 0.1980 0.5000 0.8275; neighbours 6 S at 2.37–2.52 Å
V ×2 at 0.3319 0.0000 0.5009; neighbours 6 S at 2.36–2.54 Å, 1 V at 2.78 Å
V ×2 at 0.1567 0.5000 0.4775; neighbours 6 S at 2.38–2.52 Å
S ×2 at 0.1690 0.0000 0.9921; neighbours 3 V at 2.42 Å, 2 Tl at 2.97 Å
S ×2 at 0.3271 0.5000 0.0069; neighbours 2 Mg at 2.48 Å, 3 V at 2.48–2.50 Å
S ×2 at 0.2345 0.0000 0.6553; neighbours 5 V at 2.52–2.54 Å, 1 Mg at 2.57 Å
S ×2 at 0.2552 0.5000 0.3364; neighbours 5 V at 2.46 Å
S ×2 at 0.0871 0.0000 0.3198; neighbours 2 V at 2.38 Å, 1 Mn at 2.53 Å, 2 Tl at 3.02 Å
S ×2 at 0.4062 0.5000 0.6798; neighbours 2 V at 2.50 Å, 2 Mg at 2.51 Å, 1 Mn at 2.67 Å
S ×2 at 0.4165 0.0000 0.3431; neighbours 2 V at 2.36–2.39 Å, 2 Mn at 2.46 Å
S ×2 at 0.0768 0.5000 0.6537; neighbours 2 V at 2.37–2.42 Å, 2 Mn at 2.46 Å, 1 Tl at 3.52 Å
Volume 274.9 Å³ per formula unit, formation energy −1.030 eV/atom

### Li4Cu3Ni3W2O16
Space group P1 (No. 1), 28 atoms in the conventional cell
Cell: a = 5.676 Å, b = 5.793 Å, c = 9.715 Å, α = 95.23 °, β = 90.81 °, γ = 118.20 °
Li ×1 at 0.6825 0.3449 0.0964; neighbours 4 O at 1.85–2.07 Å
Li ×1 at 0.9929 0.9859 0.0162; neighbours 4 O at 1.82–2.00 Å
Li ×1 at 0.0178 0.0380 0.5156; neighbours 4 O at 1.84–2.17 Å
Li ×1 at 0.3439 0.6953 0.5843; neighbours 4 O at 1.89–2.00 Å
Cu ×1 at 0.3363 0.1717 0.7913; neighbours 5 O at 1.83–2.43 Å
Cu ×1 at 0.8369 0.1728 0.7912; neighbours 6 O at 1.83–2.40 Å
Cu ×1 at 0.1719 0.3325 0.2851; neighbours 6 O at 1.90–2.38 Å
Ni ×1 at 0.8269 0.6583 0.7820; neighbours 6 O at 1.98–2.07 Å
Ni ×1 at 0.1692 0.8285 0.2870; neighbours 6 O at 1.85–2.12 Å
Ni ×1 at 0.6595 0.8287 0.2868; neighbours 6 O at 1.85–2.12 Å
W ×1 at 0.6862 0.3729 0.5076; neighbours 6 O at 1.82–2.38 Å
W ×1 at 0.3494 0.6854 0.0200; neighbours 6 O at 1.80–2.11 Å
O ×1 at 0.3266 0.1499 0.4104; neighbours 1 Li at 1.91 Å, 1 Ni at 1.92 Å, 1 W at 1.99 Å, 1 Cu at 2.11 Å
O ×1 at 0.5273 0.0578 0.6704; neighbours 2 Cu at 1.89 Å, 1 Li at 1.94 Å, 1 W at 2.38 Å
O ×1 at 0.6672 0.3355 0.8826; neighbours 2 Cu at 1.83 Å, 1 Ni at 2.01 Å, 1 Li at 2.07 Å
O ×1 at 0.9996 0.9971 0.7011; neighbours 1 Li at 1.84 Å, 2 Cu at 1.84 Å, 1 Ni at 1.98 Å
O ×1 at 0.9836 0.9771 0.2027; neighbours 1 Li at 1.82 Å, 2 Ni at 1.86 Å, 1 Cu at 1.90 Å
O ×1 at 0.7892 0.1324 0.4171; neighbours 1 Ni at 1.89 Å, 1 W at 1.90 Å, 1 Li at 1.90 Å, 1 Cu at 2.38 Å
O ×1 at 0.5163 0.4998 0.6295; neighbours 1 W at 1.85 Å, 1 Li at 1.89 Å, 1 Ni at 2.07 Å, 1 Cu at 2.43 Å
O ×1 at 0.9786 0.4963 0.6322; neighbours 1 W at 1.84 Å, 1 Li at 1.93 Å, 1 Ni at 2.07 Å, 1 Cu at 2.38 Å
O ×1 at 0.1538 0.3023 0.9144; neighbours 2 Cu at 1.92 Å, 1 Li at 1.99 Å, 1 W at 2.11 Å
O ×1 at 0.8261 0.6466 0.4028; neighbours 1 W at 1.82 Å, 2 Ni at 2.10–2.12 Å, 1 Li at 2.17 Å
O ×1 at 0.0467 0.5224 0.1561; neighbours 1 Li at 1.87 Å, 1 Ni at 1.91 Å, 1 Cu at 2.06 Å, 1 W at 2.09 Å
O ×1 at 0.5091 0.5392 0.1460; neighbours 1 Li at 1.85 Å, 1 Ni at 1.90 Å, 1 W at 1.98 Å, 1 Cu at 2.26 Å
O ×1 at 0.3459 0.6821 0.3779; neighbours 2 Ni at 1.85 Å, 1 Cu at 1.91 Å, 1 Li at 2.00 Å
O ×1 at 0.1407 0.7783 0.9206; neighbours 1 W at 1.81 Å, 1 Li at 1.95 Å, 1 Ni at 2.02 Å
O ×1 at 0.4843 0.9796 0.1508; neighbours 1 W at 1.86 Å, 1 Li at 2.00 Å, 2 Ni at 2.12 Å
O ×1 at 0.6333 0.7917 0.9142; neighbours 1 W at 1.80 Å, 1 Li at 2.00 Å, 1 Ni at 2.03 Å, 1 Cu at 2.40 Å
Volume 279.7 Å³ per formula unit, formation energy −1.578 eV/atom

### CeSe2
Space group Cm (No. 8), 24 atoms in the conventional cell
Cell: a = 14.349 Å, b = 5.341 Å, c = 11.327 Å, β = 91.40 °
Ce ×2 at 0.7793 0.0000 0.2374; neighbours 6 Se at 2.72–3.10 Å
Ce ×2 at 0.7893 0.0000 0.7623; neighbours 6 Se at 2.71–3.13 Å
Ce ×2 at 0.8407 0.5000 0.4980; neighbours 8 Se at 2.99–3.15 Å
Ce ×2 at 0.5875 0.5000 0.4990; neighbours 8 Se at 2.97–3.31 Å
Se ×2 at 0.7237 0.0000 0.5004; neighbours 6 Ce at 3.09–3.31 Å
Se ×2 at 0.7588 0.0000 0.9978; neighbours 2 Ce at 2.71 Å
Se ×2 at 0.7078 0.5000 0.2897; neighbours 4 Ce at 2.93–3.00 Å
Se ×4 at 0.4700 0.2243 0.6834; neighbours 1 Se at 2.40 Å, 3 Ce at 3.02–3.13 Å
Se ×4 at 0.4609 0.7544 0.3198; neighbours 2 Se at 2.62–2.72 Å, 3 Ce at 2.99–3.06 Å
Se ×2 at 0.7174 0.5000 0.7089; neighbours 4 Ce at 2.92–3.01 Å
Volume 108.5 Å³ per formula unit, formation energy −1.632 eV/atom

### Li9Co5Mn2O16
Space group P2/m (No. 10), 32 atoms in the conventional cell
Cell: a = 5.746 Å, b = 2.826 Å, c = 16.476 Å, β = 90.92 °
Li ×2 at 0.7554 0.5000 0.6193; neighbours 6 O at 1.98–2.14 Å
Li ×2 at 0.7634 0.5000 0.1184; neighbours 6 O at 2.01–2.41 Å
Li ×1 at 0.5000 0.0000 0.5000; neighbours 6 O at 2.05–2.12 Å
Li ×2 at 0.0021 0.0000 0.2477; neighbours 6 O at 1.90–2.26 Å
Li ×1 at 0.5000 0.0000 0.0000; neighbours 6 O at 1.98–2.40 Å
Li ×1 at 0.0000 0.0000 0.0000; neighbours 6 O at 2.05–2.18 Å
Mn ×2 at 0.5017 0.0000 0.7441; neighbours 6 O at 1.82–1.98 Å
Co ×1 at 0.0000 0.0000 0.5000; neighbours 6 O at 1.91 Å
Co ×2 at 0.7510 0.5000 0.3800; neighbours 6 O at 1.91 Å
Co ×2 at 0.2367 0.5000 0.1118; neighbours 6 O at 1.76–2.48 Å
O ×2 at 0.7202 0.5000 0.7384; neighbours 2 Mn at 1.89 Å, 3 Li at 1.98–2.14 Å, 1 Co at 2.48 Å
O ×2 at 0.2261 0.5000 0.5044; neighbours 3 Co at 1.91 Å, 3 Li at 2.04–2.12 Å
O ×2 at 0.7280 0.5000 0.2639; neighbours 1 Co at 1.91 Å, 2 Mn at 1.94 Å, 3 Li at 2.14–2.41 Å
O ×2 at 0.4755 0.0000 0.6241; neighbours 2 Co at 1.92 Å, 1 Mn at 1.98 Å, 3 Li at 2.05–2.14 Å
O ×2 at 0.9754 0.0000 0.3843; neighbours 3 Co at 1.91 Å, 3 Li at 2.10–2.26 Å
O ×2 at 0.4909 0.0000 0.1455; neighbours 1 Mn at 1.82 Å, 2 Co at 2.10 Å, 3 Li at 2.16–2.40 Å
O ×2 at 0.2585 0.5000 0.0052; neighbours 1 Co at 1.76 Å, 5 Li at 1.98–2.05 Å
O ×2 at 0.9899 0.0000 0.8678; neighbours 4 Li at 1.90–2.18 Å, 2 Co at 1.95 Å
Volume 267.5 Å³ per formula unit, formation energy −1.844 eV/atom

### RhAgCd2
Space group Fm-3m (No. 225), 16 atoms in the conventional cell
Cell: a = 6.463 Å
Cd ×8 at 0.2500 0.2500 0.2500; neighbours 4 Rh at 2.80 Å, 4 Ag at 2.80 Å, 6 Cd at 3.23 Å
Ag ×4 at 0.0000 0.0000 0.0000; neighbours 8 Cd at 2.80 Å, 6 Rh at 3.23 Å
Rh ×4 at 0.5000 0.5000 0.5000; neighbours 8 Cd at 2.80 Å, 6 Ag at 3.23 Å
Volume 67.5 Å³ per formula unit, formation energy −0.132 eV/atom
Same arrangement of atoms: MgEr2Tc, BaSr2Eu, V2ReFe, Mn2NiGa

### CsCrH18N6Br2Cl2O8
Space group R-3 (No. 148), 114 atoms in the conventional cell
Cell: a = 7.359 Å, c = 27.371 Å
Cs ×3 at 0.0000 0.0000 0.5000; neighbours 6 O at 3.11 Å, 2 Br at 3.55 Å, 6 Cl at 4.29 Å
Cr ×3 at 0.6667 0.3333 0.3333; neighbours 6 N at 2.08 Å
H ×18 at 0.9624 0.3160 0.3830; neighbours 1 N at 1.02 Å
H ×18 at 0.4327 0.9113 0.5879; neighbours 1 N at 1.02 Å
H ×18 at 0.0598 0.5545 0.3632; neighbours 1 N at 1.02 Å
Br ×6 at 0.0000 0.0000 0.3704; neighbours 1 Cs at 3.55 Å
N ×18 at 0.4944 0.9275 0.6220; neighbours 3 H at 1.02 Å, 1 Cr at 2.08 Å
Cl ×6 at 0.3333 0.6667 0.4780; neighbours 4 O at 1.44 Å, 3 Cs at 4.29 Å
O ×18 at 0.7412 0.5434 0.5395; neighbours 1 Cl at 1.44 Å, 1 Cs at 3.11 Å
O ×6 at 0.3333 0.6667 0.5308; neighbours 1 Cl at 1.45 Å
Volume 427.8 Å³ per formula unit, formation energy −0.537 eV/atom

### RbAuS2O8
Space group P-1 (No. 2), 12 atoms in the conventional cell
Cell: a = 4.174 Å, b = 4.923 Å, c = 8.798 Å, α = 77.12 °, β = 88.80 °, γ = 73.71 °
Rb ×1 at 0.0000 0.5000 0.0000; neighbours 12 O at 2.95–3.17 Å
Au ×1 at 0.0000 0.0000 0.5000; neighbours 4 O at 1.97 Å
S ×2 at 0.4534 0.1235 0.7348; neighbours 4 O at 1.43–1.54 Å
O ×2 at 0.4635 0.6284 0.2373; neighbours 1 S at 1.43 Å, 2 Rb at 3.06–3.15 Å
O ×2 at 0.6833 0.0405 0.1383; neighbours 1 S at 1.43 Å, 3 Rb at 2.95–3.17 Å
O ×2 at 0.7831 0.7584 0.4105; neighbours 1 S at 1.53 Å, 1 Au at 1.98 Å
O ×2 at 0.7583 0.9016 0.6901; neighbours 1 S at 1.54 Å, 1 Au at 1.97 Å, 1 Rb at 2.99 Å
Volume 169.0 Å³ per formula unit, formation energy −1.385 eV/atom